# Crystal structures (calculated, machine-learned potential, ±0.05 eV/atom)

LiC6
Space group P6/mmm (No. 191), 7 atoms in the conventional cell
Cell: a = 4.303 Å, c = 3.669 Å
Li ×1 at 0.0000 0.0000 0.0000; neighbours 12 C at 2.33 Å
C ×6 at 0.0000 0.3334 0.5000; neighbours 3 C at 1.43 Å, 2 Li at 2.33 Å
Volume 58.8 Å³ per formula unit, formation energy -0.026 eV/atom

---

Li2C
Space group Fm-3m (No. 225), 12 atoms in the conventional cell
Cell: a = 5.148 Å
Li ×8 at 0.2500 0.7500 0.7500; neighbours 4 C at 2.23 Å, 6 Li at 2.57 Å
C ×4 at 0.5000 0.0000 0.5000; neighbours 8 Li at 2.23 Å
Volume 34.1 Å³ per formula unit, formation energy 0.862 eV/atom

---

LiC12
Space group Cmcm (No. 63), 52 atoms in the conventional cell
Cell: a = 7.409 Å, b = 4.277 Å, c = 13.917 Å
Li ×4 at 0.5000 0.6667 0.2500; neighbours 12 C at 2.35 Å
C ×16 at 0.6665 0.5004 0.6156; neighbours 3 C at 1.42 Å, 1 Li at 2.35 Å
C ×16 at 0.8334 0.6673 0.6156; neighbours 3 C at 1.42 Å, 1 Li at 2.35 Å
C ×8 at 0.0000 0.1669 0.6156; neighbours 3 C at 1.42 Å, 1 Li at 2.35 Å
C ×8 at 0.0000 0.5007 0.6156; neighbours 3 C at 1.42 Å, 1 Li at 2.35 Å
Volume 110.3 Å³ per formula unit, formation energy -0.018 eV/atom

---

Li7C120
Space group Pm (No. 6), 127 atoms in the conventional cell
Cell: a = 9.286 Å, b = 9.005 Å, c = 14.928 Å, β = 90.93 °
Li: neighbours 4 to 7 C at 2.32–2.48 Å
C: neighbours 3 to 4 C at 1.38–1.58 Å, 0 to 1 Li at 2.32–2.48 Å
Volume 1248.1 Å³ per formula unit, formation energy 0.328 eV/atom